Relaxed crystal structures (calculated, ±1.5 kcal/mol per atom)

### U6W4Al43
Space group P6_3/mcm (No. 193), 106 atoms in the conventional cell
Cell: a = 10.947 Å, c = 17.554 Å
U ×12; neighbours 15 Al at 3.04–3.41 Å, 1 U at 3.32 Å, 1 W at 3.55 Å
Al ×24; neighbours 7 Al at 2.67–3.02 Å, 1 W at 2.71 Å, 2 U at 3.04–3.30 Å
Al ×12; neighbours 2 W at 2.66 Å, 7 Al at 2.70–2.95 Å, 1 U at 3.41 Å
Al ×12; neighbours 9 Al at 2.70–2.99 Å, 1 W at 2.85 Å, 2 U at 3.17–3.20 Å
Al ×12; neighbours 1 W at 2.69 Å, 7 Al at 2.72–2.83 Å, 2 U at 3.08 Å
Al ×12; neighbours 8 Al at 2.71–3.02 Å, 4 U at 3.06–3.33 Å
Al ×8; neighbours 9 Al at 2.67–2.81 Å, 3 U at 3.23 Å
Al ×6; neighbours 2 W at 2.55 Å, 10 Al at 2.82–2.95 Å
W ×6; neighbours 10 Al at 2.55–2.71 Å, 2 U at 3.55 Å
W ×2; neighbours 12 Al at 2.66–2.85 Å
Volume 910.9 Å³ per formula unit, formation energy -273 kcal/mol
Same arrangement of atoms: Er6Mo4Al43, Tb6Ti4Al43, Lu6Ta4Al43, Lu6Mo4Al43

---

### Zr3Au2Al
Space group Fd-3m (No. 227), 96 atoms in the conventional cell
Cell: a = 12.272 Å
Zr ×48; neighbours 4 Au at 2.86–3.05 Å, 2 Al at 3.08 Å, 8 Zr at 3.20–3.42 Å
Al ×16; neighbours 6 Au at 2.68 Å, 6 Zr at 3.08 Å
Au ×32; neighbours 3 Al at 2.68 Å, 6 Zr at 2.86–3.05 Å, 3 Au at 3.01 Å
Volume 115.5 Å³ per formula unit, formation energy -68 kcal/mol
Same arrangement of atoms: Zr3Cu2Zn, Na3AgIn2, Ni2Zn3Si, Cr3Ni2Si

---

### InSnBr3
Space group R3c (No. 161), 30 atoms in the conventional cell
Cell: a = 8.464 Å, c = 16.304 Å
In ×6; neighbours 6 Br at 3.27–3.34 Å
Sn ×6; neighbours 6 Br at 2.74–3.24 Å
Br ×18; neighbours 2 Sn at 2.74–3.24 Å, 2 In at 3.27–3.34 Å
Volume 168.6 Å³ per formula unit, formation energy -89 kcal/mol

---

### CrFeV4O12
Space group C2 (No. 5), 36 atoms in the conventional cell
Cell: a = 10.220 Å, b = 8.971 Å, c = 5.423 Å, β = 110.69 °
V ×4; neighbours 5 O at 1.66–2.15 Å
V ×4; neighbours 4 O at 1.67–1.77 Å
Cr ×2; neighbours 6 O at 1.93–1.97 Å
Fe ×2; neighbours 6 O at 1.98–2.09 Å
O ×4; neighbours 1 V at 1.83 Å, 1 Cr at 1.93 Å, 1 Fe at 1.98 Å
O ×4; neighbours 1 V at 1.66 Å, 1 Cr at 1.97 Å
O ×4; neighbours 1 V at 1.74 Å, 1 Cr at 1.97 Å, 1 Fe at 2.09 Å
O ×4; neighbours 2 V at 1.70–1.88 Å
O ×4; neighbours 2 V at 1.67–1.94 Å
O ×4; neighbours 2 V at 1.77–2.15 Å, 1 Fe at 1.99 Å
Volume 232.6 Å³ per formula unit, formation energy -932 kcal/mol

---

### LiZr2P3O12
Space group C2 (No. 5), 72 atoms in the conventional cell
Cell: a = 15.219 Å, b = 8.963 Å, c = 8.959 Å, β = 125.25 °
Li ×4; neighbours 4 O at 2.01–2.16 Å
Zr ×4; neighbours 6 O at 2.03–2.10 Å
Zr ×4; neighbours 6 O at 2.03–2.11 Å
P ×4; neighbours 4 O at 1.51–1.54 Å
P ×2; neighbours 4 O at 1.52 Å
P ×2; neighbours 4 O at 1.52–1.54 Å
P ×4; neighbours 4 O at 1.52–1.55 Å
O ×4; neighbours 1 P at 1.52 Å, 1 Zr at 2.08 Å
O ×4; neighbours 1 P at 1.52 Å, 1 Zr at 2.07 Å
O ×4; neighbours 1 P at 1.54 Å, 1 Zr at 2.10 Å, 1 Li at 2.14 Å
O ×4; neighbours 1 P at 1.52 Å, 1 Zr at 2.03 Å
O ×4; neighbours 1 P at 1.52 Å, 1 Zr at 2.04 Å
O ×4; neighbours 1 P at 1.51 Å, 1 Zr at 2.06 Å
O ×4; neighbours 1 P at 1.52 Å, 1 Zr at 2.03 Å
O ×4; neighbours 1 P at 1.54 Å, 1 Zr at 2.10 Å, 1 Li at 2.13 Å
O ×4; neighbours 1 P at 1.54 Å, 1 Zr at 2.09 Å, 1 Li at 2.16 Å
O ×4; neighbours 1 P at 1.53 Å, 1 Zr at 2.03 Å
O ×4; neighbours 1 P at 1.52 Å, 1 Zr at 2.04 Å
O ×4; neighbours 1 P at 1.55 Å, 1 Li at 2.01 Å, 1 Zr at 2.11 Å
Volume 249.5 Å³ per formula unit, formation energy -1258 kcal/mol

---

### Ba2MgNi3YO8
Space group Pmm2 (No. 25), 15 atoms in the conventional cell
Cell: a = 3.708 Å, b = 3.908 Å, c = 13.934 Å
Ba ×1; neighbours 8 O at 2.54–3.25 Å
Ba ×1; neighbours 12 O at 2.69–3.18 Å
Y ×1; neighbours 8 O at 2.27–2.57 Å
Mg ×1; neighbours 3 O at 1.93–2.05 Å
Ni ×1; neighbours 4 O at 1.86–1.96 Å
Ni ×1; neighbours 5 O at 1.90–1.98 Å
Ni ×1; neighbours 5 O at 1.92–1.97 Å
O ×1; neighbours 2 Ni at 1.86 Å, 1 Mg at 1.93 Å, 2 Y at 2.57 Å
O ×1; neighbours 2 Ni at 1.96 Å, 2 Y at 2.27 Å
O ×1; neighbours 2 Ni at 1.98 Å, 4 Ba at 2.54–2.85 Å
O ×1; neighbours 2 Mg at 2.05 Å, 4 Ba at 3.25 Å
O ×1; neighbours 2 Ni at 1.92 Å, 2 Y at 2.31 Å, 2 Ba at 3.18 Å
O ×1; neighbours 2 Ni at 1.97 Å, 2 Y at 2.38 Å, 2 Ba at 2.92 Å
O ×1; neighbours 2 Ni at 1.94 Å, 4 Ba at 2.69 Å
O ×1; neighbours 2 Ni at 1.90 Å, 4 Ba at 2.54–3.00 Å
Volume 202.0 Å³ per formula unit, formation energy -743 kcal/mol

Relaxed crystal structure (±0.05 eV/atom)

NbTc2Sn
Space group Fm-3m (No. 225), 16 atoms in the conventional cell
Cell: a = 6.371 Å
Nb ×4 at 0.0000 0.0000 0.5000; neighbours 8 Tc at 2.76 Å, 6 Sn at 3.19 Å
Tc ×8 at 0.7500 0.7500 0.2500; neighbours 4 Nb at 2.76 Å, 4 Sn at 2.76 Å, 6 Tc at 3.19 Å
Sn ×4 at 0.5000 0.5000 0.0000; neighbours 8 Tc at 2.76 Å, 6 Nb at 3.19 Å
Volume 64.6 Å³ per formula unit, formation energy -0.284 eV/atom